# Polymorphs of Li3Ni2P3O12 (computed, ±13 kJ/mol)

a) P2_1/c, 205.0 Å³ per formula unit, energy above the lowest 25.8 kJ/mol; a = 8.146 Å, b = 8.390 Å, c = 14.207 Å, β = 122.4 °
   Li: 4 to 5 O at 1.89–2.40 Å
   Ni: 5 to 6 O at 1.82–2.07 Å
   P: 4 O at 1.50–1.56 Å
   O: 1 P at 1.50–1.56 Å, 0 to 2 Li at 1.89–2.40 Å, 0 to 1 Ni at 1.82–2.07 Å

b) P1, 209.2 Å³ per formula unit, energy above the lowest 26.4 kJ/mol; a = 9.429 Å, b = 9.435 Å, c = 9.491 Å, α = 84.8 °, β = 85.3 °, γ = 86.7 °
   Li: 3 to 6 O at 1.83–2.48 Å
   Ni: 6 O at 1.82–2.11 Å
   P: 4 O at 1.49–1.65 Å
   O: 1 P at 1.49–1.65 Å, 0 to 2 Ni at 1.82–2.11 Å, 0 to 3 Li at 1.83–2.48 Å

c) P-1, 209.8 Å³ per formula unit, energy above the lowest 39.7 kJ/mol; a = 8.037 Å, b = 8.131 Å, c = 8.567 Å, α = 62.7 °, β = 62.6 °, γ = 62.8 °
   Li: 4 O at 1.87–2.19 Å
   Ni: 6 O at 1.84–2.14 Å
   P: 4 O at 1.49–1.59 Å
   O: 1 P at 1.49–1.59 Å, 0 to 2 Li at 1.87–2.19 Å, 1 Ni at 1.84–2.14 Å

d) C2/c, 191.6 Å³ per formula unit, energy above the lowest 0.0 kJ/mol; a = 11.116 Å, b = 12.412 Å, c = 6.043 Å, β = 113.2 °
   Li: 6 O at 2.02–2.46 Å
   Ni: 6 O at 1.86–2.11 Å
   P: 4 O at 1.49–1.58 Å
   O: 1 P at 1.49–1.58 Å, 0 to 2 Ni at 1.86–2.11 Å, 0 to 3 Li at 2.02–2.46 Å


# Crystal structure (±3 kJ/mol per atom)

### Ni2P3O11
Space group P-1 (No. 2), 32 atoms in the conventional cell
Cell: a = 6.951 Å, b = 6.984 Å, c = 8.374 Å, α = 71.55 °, β = 71.46 °, γ = 70.78 °
Ni ×2 at 0.6367 0.1119 0.0354
Ni ×2 at 0.8811 0.3739 0.4600
P ×2 at 0.6703 0.5292 0.7950
P ×2 at 0.5531 0.6830 0.2926
P ×2 at 0.0345 0.9471 0.7579
O ×2 at 0.2467 0.6663 0.0713
O ×2 at 0.7462 0.0531 0.2246
O ×2 at 0.3862 0.2707 0.1493
O ×2 at 0.8749 0.9384 0.9344
O ×2 at 0.0375 0.7404 0.7273
O ×2 at 0.5150 0.8738 0.1361
O ×2 at 0.9991 0.8707 0.3914
O ×2 at 0.8316 0.5397 0.6208
O ×2 at 0.3841 0.7134 0.4519
O ×2 at 0.7754 0.6252 0.3087
O ×2 at 0.4670 0.5002 0.7719
Volume 176.8 Å³ per formula unit, formation energy -2749 kJ/mol


# NiRP2O8, R = Ti, V, Cr, Mn, Fe and Co, space group P2_1/m (No. 11)

| compound | a (Å) | b (Å) | c (Å) | β (°) | volume per formula unit (Å³) | formation energy (kJ/mol) |
| --- | --- | --- | --- | --- | --- | --- |
| NiTiP2O8 | 4.775 | 5.748 | 9.768 | 91.0 | 134.0 | −2904 |
| NiVP2O8 | 4.676 | 5.664 | 9.703 | 90.7 | 128.5 | −2633 |
| NiCrP2O8 | 4.653 | 5.596 | 9.755 | 90.8 | 127.0 | −2463 |
| NiMnP2O8 | 4.638 | 5.574 | 9.641 | 90.5 | 124.6 | −2422 |
| NiFeP2O8 | 4.675 | 5.670 | 9.588 | 90.7 | 127.1 | −2301 |
| NiCoP2O8 | 4.643 | 5.645 | 9.587 | 91.1 | 125.6 | −2124 |


# Polymorphs of NiP4 (±3 kJ/mol)

1) P2_1/c, 76.0 Å³ per formula unit, relative energy 0.0 kJ/mol; a = 4.776 Å, b = 13.992 Å, c = 6.973 Å, β = 102.0 °
   Ni (0.500, 0.500, 0.500): 6 P at 2.29–2.34 Å
   Ni (0.354, 0.670, 0.122): 6 P at 2.25–2.42 Å
   P (0.427, 0.272, 0.124): 2 P at 2.23–2.25 Å, 2 Ni at 2.33–2.35 Å
   P (0.290, 0.051, 0.248): 2 P at 2.18 Å, 2 Ni at 2.29–2.42 Å
   P (0.251, 0.384, 0.292): 3 P at 2.23–2.25 Å, 1 Ni at 2.33 Å
   P (0.138, 0.607, 0.365): 2 P at 2.18 Å, 2 Ni at 2.33 Å
   P (0.119, 0.945, 0.427): 3 P at 2.19–2.27 Å, 1 Ni at 2.25 Å
   P (0.992, 0.784, 0.049): 3 P at 2.19–2.25 Å, 1 Ni at 2.34 Å
2) C2/c, 76.7 Å³ per formula unit, relative energy 3.0 kJ/mol; a = 5.203 Å, b = 10.530 Å, c = 11.216 Å, β = 93.1 °
   Ni (0.250, 0.250, 0.500): 6 P at 2.28–2.41 Å
   Ni (0.500, 0.419, 0.750): 6 P at 2.26–2.36 Å
   P (0.309, 0.243, 0.288): 2 P at 2.21 Å, 2 Ni at 2.36–2.41 Å
   P (0.305, 0.069, 0.785): 3 P at 2.21–2.25 Å, 1 Ni at 2.26 Å
   P (0.435, 0.100, 0.977): 3 P at 2.21–2.27 Å, 1 Ni at 2.28 Å
   P (0.454, 0.409, 0.954): 2 P at 2.21 Å, 2 Ni at 2.32 Å


# Crystal structures (±0.9 kcal/mol per atom)

NiTiP2O8
Space group P2_1/m (No. 11), 24 atoms in the conventional cell
Cell: a = 4.775 Å, b = 5.748 Å, c = 9.768 Å, β = 91.01 °
Ti ×2; neighbours 6 O at 1.86–2.02 Å
Ni ×2; neighbours 6 O at 1.94–2.20 Å
P ×2; neighbours 4 O at 1.49–1.56 Å
P ×2; neighbours 4 O at 1.48–1.57 Å
O ×2; neighbours 1 P at 1.54 Å, 1 Ti at 1.89 Å
O ×2; neighbours 1 P at 1.49 Å, 1 Ni at 1.94 Å
O ×2; neighbours 1 P at 1.53 Å, 1 Ti at 1.86 Å
O ×2; neighbours 1 P at 1.48 Å, 1 Ni at 1.96 Å
O ×4; neighbours 1 P at 1.56 Å, 1 Ti at 1.98 Å, 1 Ni at 2.20 Å
O ×4; neighbours 1 P at 1.57 Å, 1 Ti at 2.02 Å, 1 Ni at 2.09 Å
Volume 134.0 Å³ per formula unit, formation energy -694 kcal/mol

NiTi2P2O10
Space group P2_1/c (No. 14), 30 atoms in the conventional cell
Cell: a = 6.416 Å, b = 7.266 Å, c = 7.311 Å, β = 90.77 °
Ti ×4; neighbours 6 O at 1.72–2.21 Å
Ni ×2; neighbours 6 O at 2.02–2.08 Å
P ×4; neighbours 4 O at 1.52–1.54 Å
O ×4; neighbours 1 P at 1.52 Å, 1 Ti at 1.90 Å
O ×4; neighbours 2 Ti at 1.72–2.21 Å, 1 Ni at 2.03 Å
O ×4; neighbours 1 P at 1.53 Å, 1 Ti at 1.90 Å
O ×4; neighbours 1 P at 1.54 Å, 1 Ti at 2.04 Å, 1 Ni at 2.08 Å
O ×4; neighbours 1 P at 1.53 Å, 1 Ni at 2.02 Å, 1 Ti at 2.09 Å
Volume 170.4 Å³ per formula unit, formation energy -939 kcal/mol

ZnNiTiP3O12
Space group Cc (No. 9), 72 atoms in the conventional cell
Cell: a = 14.305 Å, b = 8.404 Å, c = 8.455 Å, β = 124.77 °
Ti ×4; neighbours 6 O at 1.83–2.04 Å
Zn ×4; neighbours 6 O at 2.03–2.18 Å
Ni ×4; neighbours 6 O at 1.84–2.09 Å
P ×4; neighbours 4 O at 1.48–1.55 Å
P ×4; neighbours 4 O at 1.50–1.55 Å
P ×4; neighbours 4 O at 1.50–1.55 Å
O ×4; neighbours 1 P at 1.50 Å, 1 Ni at 1.87 Å
O ×4; neighbours 1 P at 1.48 Å, 1 Ni at 1.98 Å
O ×4; neighbours 1 P at 1.55 Å, 1 Ti at 2.00 Å, 1 Zn at 2.18 Å
O ×4; neighbours 1 P at 1.50 Å, 1 Ni at 1.84 Å
O ×4; neighbours 1 P at 1.55 Å, 1 Ni at 1.87 Å, 1 Zn at 2.14 Å
O ×4; neighbours 1 P at 1.55 Å, 1 Ti at 2.02 Å, 1 Zn at 2.18 Å
O ×4; neighbours 1 P at 1.52 Å, 1 Zn at 2.03 Å, 1 Ni at 2.09 Å
O ×4; neighbours 1 P at 1.53 Å, 1 Ti at 1.85 Å
O ×4; neighbours 1 P at 1.54 Å, 1 Ni at 1.91 Å, 1 Zn at 2.15 Å
O ×4; neighbours 1 P at 1.54 Å, 1 Ti at 1.83 Å
O ×4; neighbours 1 P at 1.55 Å, 1 Ti at 2.04 Å, 1 Zn at 2.13 Å
O ×4; neighbours 1 P at 1.53 Å, 1 Ti at 1.86 Å
Volume 208.7 Å³ per formula unit, formation energy -968 kcal/mol

TlNi4P3O12
Space group Cc (No. 9), 80 atoms in the conventional cell
Cell: a = 6.333 Å, b = 15.224 Å, c = 9.887 Å, β = 90.03 °
Tl ×4; neighbours 6 O at 2.55–2.92 Å
Ni ×4; neighbours 5 O at 2.00–2.07 Å
Ni ×4; neighbours 5 O at 1.96–2.11 Å
Ni ×4; neighbours 5 O at 1.94–2.23 Å
Ni ×4; neighbours 5 O at 1.99–2.17 Å
P ×4; neighbours 4 O at 1.50–1.57 Å
P ×4; neighbours 4 O at 1.50–1.60 Å
P ×4; neighbours 4 O at 1.50–1.59 Å
O ×4; neighbours 1 P at 1.55 Å, 2 Ni at 2.02–2.07 Å
O ×4; neighbours 1 P at 1.57 Å, 2 Ni at 2.01–2.17 Å, 1 Tl at 2.67 Å
O ×4; neighbours 1 P at 1.53 Å, 1 Ni at 1.96 Å, 1 Tl at 2.55 Å
O ×4; neighbours 1 P at 1.60 Å, 3 Ni at 2.06–2.11 Å
O ×4; neighbours 1 P at 1.50 Å, 1 Ni at 1.98 Å
O ×4; neighbours 1 P at 1.57 Å, 2 Ni at 2.04–2.06 Å
O ×4; neighbours 1 P at 1.50 Å, 1 Ni at 1.94 Å, 1 Tl at 2.82 Å
O ×4; neighbours 1 P at 1.50 Å, 1 Ni at 1.94 Å, 1 Tl at 2.75 Å
O ×4; neighbours 1 P at 1.50 Å, 1 Ni at 2.12 Å, 1 Tl at 2.92 Å
O ×4; neighbours 1 P at 1.51 Å, 1 Ni at 1.99 Å, 1 Tl at 2.79 Å
O ×4; neighbours 1 P at 1.59 Å, 3 Ni at 2.05–2.23 Å
O ×4; neighbours 1 P at 1.55 Å, 2 Ni at 2.00–2.03 Å
Volume 238.3 Å³ per formula unit, formation energy -896 kcal/mol

NiU2P2O22
Space group P2_1/c (No. 14), 54 atoms in the conventional cell
Cell: a = 7.025 Å, b = 14.018 Å, c = 9.911 Å, β = 134.28 °
U ×4; neighbours 6 O at 1.77–2.58 Å
Ni ×2; neighbours 6 O at 2.07–2.14 Å
P ×4; neighbours 4 O at 1.52–1.58 Å
O ×4; neighbours 1 P at 1.53 Å, 1 U at 2.28 Å
O ×4; neighbours 1 P at 1.58 Å, 1 Ni at 2.09 Å, 1 U at 2.58 Å
O ×4; neighbours 1 P at 1.52 Å, 1 U at 2.23 Å
O ×4; neighbours 1 U at 1.77 Å
O ×4; neighbours 1 U at 1.78 Å
O ×4; neighbours 1 P at 1.53 Å, 1 U at 2.31 Å
O ×4; neighbours 1 O at 1.20 Å, 1 Ni at 2.14 Å
O ×4; neighbours 1 O at 1.28 Å, 1 Ni at 2.07 Å
O ×4; neighbours 1 O at 1.24 Å
O ×4; neighbours 2 O at 1.24–1.28 Å
O ×4; neighbours 1 O at 1.20 Å
Volume 349.4 Å³ per formula unit, formation energy -959 kcal/mol

Ni3VP4O16
Space group Pm (No. 6), 24 atoms in the conventional cell
Cell: a = 4.689 Å, b = 5.661 Å, c = 9.639 Å, β = 91.61 °
V ×1; neighbours 6 O at 1.75–1.97 Å
Ni ×1; neighbours 6 O at 1.82–2.08 Å
Ni ×1; neighbours 6 O at 1.93–2.19 Å
Ni ×1; neighbours 6 O at 1.96–2.14 Å
P ×1; neighbours 4 O at 1.48–1.64 Å
P ×1; neighbours 4 O at 1.46–1.57 Å
P ×1; neighbours 4 O at 1.51–1.55 Å
P ×1; neighbours 4 O at 1.49–1.60 Å
O ×1; neighbours 1 P at 1.64 Å, 1 V at 1.75 Å
O ×2; neighbours 1 P at 1.53 Å, 2 Ni at 1.98–2.14 Å
O ×1; neighbours 1 P at 1.49 Å, 1 Ni at 1.94 Å
O ×1; neighbours 1 P at 1.55 Å, 1 Ni at 1.82 Å
O ×2; neighbours 1 P at 1.57 Å, 1 V at 1.97 Å, 1 Ni at 2.08 Å
O ×1; neighbours 1 P at 1.46 Å, 1 Ni at 2.00 Å
O ×1; neighbours 1 P at 1.51 Å, 1 Ni at 1.93 Å
O ×2; neighbours 1 P at 1.55 Å, 2 Ni at 2.00–2.08 Å
O ×1; neighbours 1 P at 1.54 Å, 1 V at 1.82 Å
O ×1; neighbours 1 P at 1.48 Å, 1 Ni at 1.96 Å
O ×2; neighbours 1 P at 1.60 Å, 1 V at 1.91 Å, 1 Ni at 2.19 Å
O ×1; neighbours 1 P at 1.50 Å, 1 Ni at 1.89 Å
Volume 255.8 Å³ per formula unit, formation energy -1126 kcal/mol


# Polymorphs of Li4Ni7P6O24 (±30 kJ/mol)

a) Cm, 441.3 Å³ per formula unit, energy above the lowest 13.5 kJ/mol
   Li: 4 to 5 O at 1.94–2.46 Å
   Ni: 4 to 6 O at 1.96–2.24 Å
   P: 4 O at 1.51–1.57 Å
   O: 1 P at 1.51–1.57 Å, 0 to 2 Ni at 1.96–2.24 Å, 0 to 2 Li at 1.94–2.46 Å

b) Cm, 431.2 Å³ per formula unit, energy above the lowest 0.0 kJ/mol
   Li: 3 to 4 O at 1.91–2.22 Å
   Ni: 6 O at 1.96–2.27 Å
   P: 4 O at 1.49–1.58 Å
   O: 1 P at 1.49–1.58 Å, 0 to 3 Ni at 1.96–2.27 Å, 0 to 3 Li at 1.91–2.22 Å


# Polymorphs of Li3NiP2O8 (±9 kJ/mol)

1) P-1, 128.7 Å³ per formula unit, energy above the lowest 2.9 kJ/mol
   Li: 4 to 6 O at 1.88–2.28 Å
   Ni: 6 O at 1.87–2.15 Å
   P: 4 O at 1.49–1.58 Å
   O: 1 P at 1.49–1.58 Å, 0 to 1 Ni at 1.87–2.15 Å, 1 to 2 Li at 1.88–2.28 Å

2) P2_1, 158.4 Å³ per formula unit, energy above the lowest 39.7 kJ/mol
   Li: 4 O at 1.85–2.08 Å
   Ni: 4 O at 1.81–1.87 Å
   P: 4 O at 1.50–1.58 Å
   O: 1 P at 1.50–1.58 Å, 0 to 1 Ni at 1.81–1.87 Å, 0 to 3 Li at 1.85–2.08 Å

3) P2_1/c, 129.3 Å³ per formula unit, energy above the lowest 0.0 kJ/mol
   Li: 5 O at 1.94–2.37 Å
   Ni: 6 O at 1.87–2.24 Å
   P: 4 O at 1.50–1.58 Å
   O: 1 P at 1.50–1.58 Å, 1 to 3 Li at 1.94–2.37 Å, 0 to 1 Ni at 1.87–2.24 Å


# ANi4P2, A = Tb, Ho, Er, Tm and Lu, space group P4_2/mnm (No. 136) (±5 kJ/mol per atom)

| compound | a (Å) | c (Å) | A–P distance (Å) | formation energy (kJ/mol) |
| --- | --- | --- | --- | --- |
| TbNi4P2 | 7.086 | 3.587 | 2.80 | -592 |
| HoNi4P2 | 7.058 | 3.579 | 2.79 | -600 |
| ErNi4P2 | 7.046 | 3.573 | 2.79 | -601 |
| TmNi4P2 | 7.038 | 3.567 | 2.79 | -598 |
| LuNi4P2 | 7.014 | 3.568 | 2.78 | -596 |


# Average voltages against Mg, lowest structures at 0 K (±0.12 V)

composition without Mg,step,Mg per unit of it,voltage against Mg metal (V)
Ni3P,Ni3P to Mg2Ni3P,0 to 2,0.25


# Crystal structure (±0.03 eV per atom)

### LiNiP2O7
Space group Pc (No. 7), 44 atoms in the conventional cell
Cell: a = 7.869 Å, b = 5.022 Å, c = 13.106 Å, β = 111.42 °
Li ×2 at 0.5539 0.5672 0.7953; neighbours 5 O at 2.02–2.33 Å
Li ×2 at 0.0189 0.8971 0.1593; neighbours 4 O at 1.90–2.15 Å
Ni ×2 at 0.2757 0.9878 0.3583; neighbours 6 O at 1.82–2.18 Å
Ni ×2 at 0.7244 0.4999 0.1474; neighbours 6 O at 1.84–2.10 Å
P ×2 at 0.6933 0.0426 0.9846; neighbours 4 O at 1.50–1.61 Å
P ×2 at 0.1703 0.4384 0.1974; neighbours 4 O at 1.50–1.60 Å
P ×2 at 0.3069 0.5287 0.5186; neighbours 4 O at 1.48–1.61 Å
P ×2 at 0.8313 0.9554 0.3090; neighbours 4 O at 1.50–1.60 Å
O ×2 at 0.8522 0.0223 0.9348; neighbours 2 P at 1.60 Å
O ×2 at 0.7427 0.3200 0.7772; neighbours 1 P at 1.54 Å, 1 Ni at 1.88 Å, 1 Li at 2.02 Å
O ×2 at 0.7149 0.8179 0.7475; neighbours 1 P at 1.50 Å, 1 Li at 2.04 Å, 1 Ni at 2.08 Å
O ×2 at 0.4790 0.4608 0.6181; neighbours 1 P at 1.54 Å, 1 Ni at 1.84 Å, 1 Li at 2.24 Å
O ×2 at 0.6812 0.3361 0.0114; neighbours 1 P at 1.53 Å, 1 Ni at 1.88 Å
O ×2 at 0.3169 0.8219 0.4890; neighbours 1 P at 1.53 Å, 1 Ni at 1.82 Å
O ×2 at 0.5244 0.9421 0.8920; neighbours 1 P at 1.52 Å, 1 Ni at 1.88 Å, 1 Li at 2.33 Å
O ×2 at 0.2482 0.3385 0.4264; neighbours 1 P at 1.48 Å, 1 Ni at 2.02 Å
O ×2 at 0.9797 0.4876 0.1918; neighbours 1 P at 1.50 Å, 1 Ni at 1.88 Å, 1 Li at 2.15 Å
O ×2 at 0.3057 0.3654 0.7694; neighbours 1 P at 1.50 Å, 1 Li at 2.11 Å, 1 Ni at 2.18 Å
O ×2 at 0.0207 0.9488 0.3059; neighbours 1 P at 1.51 Å, 1 Ni at 1.88 Å, 1 Li at 1.93 Å
O ×2 at 0.2328 0.8524 0.7205; neighbours 1 P at 1.54 Å, 1 Ni at 1.89 Å, 1 Li at 2.02 Å
O ×2 at 0.1541 0.5165 0.5731; neighbours 2 P at 1.60 Å
O ×2 at 0.7633 0.8676 0.0836; neighbours 1 P at 1.50 Å, 1 Li at 1.90 Å, 1 Ni at 2.10 Å
Volume 120.5 Å³ per formula unit, formation energy -23.23 eV per formula unit